E6FeSb2, E = Tb, Dy, Er, Tm and Lu, space group P-62m (No. 189) (calculated, ±0.05 eV/atom)

compound  a (Å)  c (Å)  E–Fe distance (Å)  energy of formation (eV/atom)
Tb6FeSb2  8.152  4.125  2.83               -0.665
Dy6FeSb2  8.097  4.117  2.81               -0.669
Er6FeSb2  8.021  4.101  2.80               -0.665
Tm6FeSb2  7.985  4.105  2.79               -0.655
Lu6FeSb2  7.917  4.080  2.77               -0.638

---

Polymorphs of MgFeSb4O12 (±3 kcal/mol)

a) P1, 205.9 Å³ per formula unit, relative energy 1.1 kcal/mol
   Mg: 6 O at 2.00–2.24 Å
   Fe: 6 O at 2.02–2.34 Å
   Sb: 6 O at 1.90–2.06 Å
   O: 0 to 1 Mg at 2.00–2.24 Å, 2 Sb at 1.90–2.06 Å, 0 to 1 Fe at 2.02–2.34 Å
b) P1, 205.1 Å³ per formula unit, relative energy 0.0 kcal/mol
   Mg: 6 O at 1.98–2.26 Å
   Fe: 6 O at 1.97–2.30 Å
   Sb: 6 O at 1.88–2.08 Å
   O: 2 Sb at 1.88–2.08 Å, 0 to 1 Mg at 1.98–2.26 Å, 0 to 1 Fe at 1.97–2.30 Å
c) P1, 208.0 Å³ per formula unit, relative energy 2.6 kcal/mol
   Mg: 6 O at 1.99–2.22 Å
   Fe: 6 O at 1.99–2.31 Å
   Sb: 6 O at 1.92–2.06 Å
   O: 2 Sb at 1.92–2.06 Å, 0 to 1 Fe at 1.99–2.31 Å, 0 to 1 Mg at 1.99–2.22 Å

---

Fe3G2SbP6O24, G = V, Mn, Co and Ni, space group R3 (No. 146) (±3 kJ/mol per atom)

Fe3V2SbP6O24: a 8.530 Å; c 20.665 Å; G–O distance 2.13 Å; formation energy from the elements -7862 kJ/mol. Fe3Mn2SbP6O24: a 8.536 Å; c 20.925 Å; G–O distance 2.15 Å; formation energy from the elements -7882 kJ/mol. Fe3Co2SbP6O24: a 8.520 Å; c 20.529 Å; G–O distance 2.09 Å; formation energy from the elements -7476 kJ/mol. Fe3Ni2SbP6O24: a 8.511 Å; c 20.379 Å; G–O distance 2.07 Å; formation energy from the elements -7425 kJ/mol.